# Reactions of solids, 0 K (calculated)

3 BaBr2 + 2 ScI3 = 3 BaI2 + 2 ScBr3   -0.08 ± 0.12 eV
Cd3N2 + 2 NdI3 = 3 CdI2 + 2 NdN   -2.77 ± 0.4 eV